Polymorphs of Li2CoOF3 (calculated, ±7 meV/atom)

a) P4_1, 70.5 Å³ per formula unit, relative energy 0 meV/atom
   Li: 3 to 5 F at 1.88–2.10 Å, 1 O at 1.98–2.11 Å
   Co: 2 O at 1.77–1.91 Å, 4 F at 1.98–2.13 Å
   O: 2 Co at 1.77–1.91 Å, 2 Li at 1.98–2.11 Å
   F: 2 to 3 Li at 1.88–2.10 Å, 1 to 2 Co at 1.98–2.13 Å
b) P1, 69.2 Å³ per formula unit, relative energy 20 meV/atom
   Li: 3 to 5 F at 1.86–2.31 Å, 0 to 2 O at 1.95–2.43 Å
   Co: 2 O at 1.76–1.97 Å, 4 F at 1.97–2.19 Å
   O: 2 Co at 1.76–1.97 Å, 1 to 2 Li at 1.95–2.43 Å
   F: 2 to 3 Li at 1.86–2.31 Å, 1 to 2 Co at 1.97–2.19 Å
c) C2/m, 68.6 Å³ per formula unit, relative energy 1 meV/atom
   Li: 3 to 6 F at 1.87–2.03 Å, 0 to 2 O at 1.99–2.10 Å
   Co: 2 O at 1.82 Å, 4 F at 1.98–2.06 Å
   O: 2 Co at 1.82 Å, 2 Li at 1.99–2.10 Å
   F: 2 to 3 Li at 1.87–2.03 Å, 1 to 2 Co at 1.98–2.06 Å
d) Cc, 69.9 Å³ per formula unit, relative energy 30 meV/atom
   Li: 4 to 5 F at 1.85–2.15 Å, 1 O at 2.28–2.33 Å
   Co: 2 O at 1.74–1.85 Å, 3 F at 1.94–2.03 Å
   O: 2 Co at 1.74–1.85 Å, 2 Li at 2.28–2.33 Å
   F: 3 Li at 1.85–2.15 Å, 1 Co at 1.94–2.03 Å